## Crystal structures (computed, ±0.03 eV/atom)

Li4V5O9F
Space group P1 (No. 1), 19 atoms in the conventional cell
Cell: a = 5.072 Å, b = 5.115 Å, c = 7.776 Å, α = 70.81 °, β = 70.99 °, γ = 79.58 °
Li ×1 at 0.2878 0.4984 0.9080; neighbours 6 O at 2.07–2.26 Å
Li ×1 at 0.9065 0.5063 0.6867; neighbours 6 O at 2.06–2.29 Å
Li ×1 at 0.4922 0.4953 0.5078; neighbours 5 O at 2.05–2.20 Å, 1 F at 2.16 Å
Li ×1 at 0.6845 0.4832 0.1007; neighbours 5 O at 2.03–2.23 Å, 1 F at 2.19 Å
V ×1 at 0.0066 0.9995 0.9917; neighbours 5 O at 1.96–2.02 Å, 1 F at 2.13 Å
V ×1 at 0.6035 0.0014 0.7996; neighbours 6 O at 1.96–2.04 Å
V ×1 at 0.8062 0.0091 0.4043; neighbours 5 O at 1.95–2.01 Å, 1 F at 2.16 Å, 1 V at 2.83 Å
V ×1 at 0.2040 0.0119 0.5968; neighbours 6 O at 1.98–2.07 Å
V ×1 at 0.3822 0.0051 0.2011; neighbours 5 O at 1.97–2.01 Å, 1 F at 2.09 Å, 1 V at 2.83 Å
O ×1 at 0.9537 0.7702 0.8466; neighbours 3 V at 1.98–2.07 Å, 3 Li at 2.07–2.23 Å
O ×1 at 0.5565 0.7750 0.6406; neighbours 3 V at 2.00–2.04 Å, 3 Li at 2.09–2.26 Å
O ×1 at 0.1546 0.7852 0.4476; neighbours 3 V at 1.97–1.99 Å, 2 Li at 2.11 Å
O ×1 at 0.3543 0.7828 0.0394; neighbours 3 V at 1.98–2.00 Å, 2 Li at 2.12–2.16 Å
O ×1 at 0.6464 0.2227 0.9627; neighbours 3 V at 2.01–2.04 Å, 3 Li at 2.03–2.29 Å
O ×1 at 0.8441 0.2295 0.5649; neighbours 3 V at 1.96–2.01 Å, 2 Li at 2.06–2.12 Å
O ×1 at 0.2533 0.2371 0.7496; neighbours 3 V at 2.00–2.03 Å, 3 Li at 2.05–2.15 Å
O ×1 at 0.4666 0.2187 0.3492; neighbours 3 V at 1.95–2.03 Å, 2 Li at 2.05–2.20 Å
O ×1 at 0.0335 0.2184 0.1497; neighbours 3 V at 1.96–1.99 Å, 2 Li at 2.08–2.14 Å
F ×1 at 0.7420 0.7586 0.2479; neighbours 3 V at 2.09–2.16 Å, 2 Li at 2.16–2.19 Å
Volume 179.5 Å³ per formula unit, formation energy -2.529 eV/atom

Li2VO2F
Space group P-1 (No. 2), 24 atoms in the conventional cell
Cell: a = 5.032 Å, b = 6.360 Å, c = 7.032 Å, α = 110.78 °, β = 91.24 °, γ = 104.73 °
Li ×1 at 0.0000 0.5000 0.5000; neighbours 4 O at 2.02–2.06 Å, 2 F at 2.06 Å
Li ×1 at 0.5000 0.0000 0.0000; neighbours 4 O at 2.03 Å, 2 F at 2.07 Å
Li ×2 at 0.7546 0.2514 0.7498; neighbours 4 O at 2.01–2.08 Å, 2 F at 2.13–2.21 Å
Li ×2 at 0.8313 0.9994 0.3338; neighbours 3 F at 1.95–2.03 Å, 3 O at 2.01–2.11 Å
Li ×2 at 0.3342 0.4992 0.8340; neighbours 3 F at 1.95–2.03 Å, 3 O at 2.02–2.07 Å
V ×2 at 0.9430 0.7424 0.9057; neighbours 5 O at 1.89–2.07 Å, 1 F at 2.10 Å
V ×2 at 0.5634 0.7574 0.5890; neighbours 5 O at 1.95–2.03 Å, 1 F at 2.09 Å
O ×2 at 0.7547 0.2503 0.2482; neighbours 2 V at 1.89–1.99 Å, 4 Li at 2.01–2.03 Å
O ×1 at 0.5000 0.0000 0.5000; neighbours 2 V at 1.95 Å, 4 Li at 2.04–2.06 Å
O ×1 at 0.0000 0.5000 0.0000; neighbours 2 V at 1.96 Å, 4 Li at 2.01–2.07 Å
O ×2 at 0.6616 0.5020 0.6602; neighbours 3 V at 2.00–2.06 Å, 3 Li at 2.06 Å
O ×2 at 0.1724 0.0125 0.1652; neighbours 3 V at 2.00–2.07 Å, 3 Li at 2.04–2.11 Å
F ×2 at 0.0981 0.2429 0.5786; neighbours 5 Li at 1.95–2.13 Å, 1 V at 2.09 Å
F ×2 at 0.6058 0.7438 0.0757; neighbours 5 Li at 1.95–2.21 Å, 1 V at 2.10 Å
Volume 50.5 Å³ per formula unit, formation energy -2.689 eV/atom

LiV4OF11
Space group P-1 (No. 2), 34 atoms in the conventional cell
Cell: a = 5.054 Å, b = 5.394 Å, c = 16.724 Å, α = 88.62 °, β = 81.87 °, γ = 62.38 °
Li ×2 at 0.1989 0.2998 0.2929; neighbours 1 O at 1.91 Å, 5 F at 1.96–2.23 Å
V ×2 at 0.4908 0.7215 0.2442; neighbours 1 O at 1.79 Å, 5 F at 1.89–2.08 Å
V ×2 at 0.2547 0.3828 0.1260; neighbours 1 O at 1.85 Å, 5 F at 1.91–2.00 Å
V ×2 at 0.2504 0.8827 0.6241; neighbours 6 F at 1.90–2.00 Å
V ×1 at 0.0000 0.5000 0.5000; neighbours 6 F at 1.93–1.98 Å
V ×1 at 0.0000 0.0000 0.0000; neighbours 6 F at 1.91–1.96 Å
O ×2 at 0.3146 0.5188 0.2189; neighbours 2 V at 1.79–1.85 Å, 1 Li at 1.91 Å
F ×2 at 0.2472 0.6834 0.0615; neighbours 2 V at 1.91–1.96 Å
F ×2 at 0.2347 0.5808 0.6858; neighbours 2 V at 1.93–2.06 Å, 1 Li at 1.96 Å
F ×2 at 0.2427 0.0765 0.1935; neighbours 2 V at 1.99 Å, 1 Li at 2.00 Å
F ×2 at 0.1929 0.7092 0.5321; neighbours 2 V at 1.93–1.94 Å
F ×2 at 0.1873 0.4031 0.8424; neighbours 2 V at 1.89–1.98 Å
F ×2 at 0.1833 0.2115 0.0351; neighbours 2 V at 1.92–1.96 Å
F ×2 at 0.3014 0.3465 0.4013; neighbours 2 V at 1.98–2.00 Å, 1 Li at 2.01 Å
F ×2 at 0.3401 0.0314 0.7120; neighbours 2 V at 1.90–2.08 Å, 1 Li at 2.17 Å
F ×2 at 0.3099 0.8500 0.9089; neighbours 2 V at 1.91–1.97 Å
F ×2 at 0.2472 0.1829 0.5586; neighbours 2 V at 1.93 Å
F ×2 at 0.1859 0.9168 0.3425; neighbours 2 V at 1.95–2.01 Å, 1 Li at 2.23 Å
Volume 199.7 Å³ per formula unit, formation energy -3.076 eV/atom